## Crystal structures of SiBr2 (computed, ±7 meV/atom)

a) C2/c, 99.0 Å³ per formula unit, energy above the lowest 0 meV/atom; a = 18.112 Å, b = 9.944 Å, c = 14.088 Å, β = 110.5 °
   Si: 2 Br at 2.20 Å, 2 Si at 2.34 Å
   Br: 1 Si at 2.20 Å
b) P2_1/c, 95.8 Å³ per formula unit, energy above the lowest 9 meV/atom; a = 10.223 Å, b = 14.611 Å, c = 14.793 Å, β = 119.9 °
   Si: 2 Br at 2.20 Å, 2 Si at 2.33–2.37 Å
   Br: 1 Si at 2.20 Å

* * *

## Crystal structures of SiC2

A) P4_2/mmc, 34.3 Å³ per formula unit, relative energy 0 meV/atom; a = 3.168 Å, c = 6.837 Å
   Si (0.000, 0.000, 0.750): 4 C at 1.89 Å
   C (0.000, 0.500, 0.400): 1 C at 1.36 Å, 2 Si at 1.89 Å

B) Pa-3, 26.8 Å³ per formula unit, relative energy 485 meV/atom; a = 4.753 Å
   Si (0.500, 0.500, 0.000): 6 C at 2.06 Å
   C (0.082, 0.918, 0.418): 1 C at 1.36 Å, 3 Si at 2.06 Å